# Reactions of solids, 0 K (computed, from a machine-learned potential)

3 CaSe + 2 LuBr3 = 3 CaBr2 + Lu2Se3   -1.68 ± 0.4 eV
Ag2Se + ZnI2 = 2 AgI + ZnSe   -0.46 ± 0.18 eV
3 Li2Te + 2 YBr3 = 6 LiBr + Y2Te3   -1.75 ± 0.5 eV
2 Rb2Te + HfBr4 = 4 RbBr + HfTe2   -4.70 ± 0.3 eV


4 LuBr3 + 3 ZrSe2 ⟶ 2 Lu2Se3 + 3 ZrBr4   2.67 ± 0.8 eV
Li2S + SrI2 ⟶ 2 LiI + SrS   -0.09 ± 0.14 eV
2 SrF2 + HfO2 ⟶ 2 SrO + HfF4   4.75 ± 0.15 eV
Ca3N2 + La2Se3 ⟶ 3 CaSe + 2 LaN   -3.80 ± 0.3 eV
MgBr2 + SrS ⟶ MgS + SrBr2   -0.57 ± 0.11 eV
2 K3N + 3 CdI2 ⟶ 6 KI + Cd3N2   -15.54 ± 0.6 eV


3 K2Se + Y2Te3 → 3 K2Te + Y2Se3   -165 ± 40 kJ/mol
3 AgBr + AlI3 → 3 AgI + AlBr3   -100 ± 7 kJ/mol
2 Ag2Se + HfTe2 → 2 Ag2Te + HfSe2   -141 ± 30 kJ/mol


Ca3N2 + La2O3 -> 3 CaO + 2 LaN   -60 ± 8 kcal/mol
3 K2S + 2 NdI3 -> 6 KI + Nd2S3   -207 ± 9 kcal/mol
Mg3N2 + 3 CaCl2 -> 3 MgCl2 + Ca3N2   120 ± 11 kcal/mol
SrSe + ZnF2 -> SrF2 + ZnSe   -43 ± 3 kcal/mol
4 Li3N + 3 ZrI4 -> 12 LiI + Zr3N4   -534 ± 20 kcal/mol
KI + AgCl -> KCl + AgI   -10 ± 0.7 kcal/mol
2 MgSe + HfCl4 -> 2 MgCl2 + HfSe2   -34 ± 6 kcal/mol
3 Na2Se + 2 AlCl3 -> 6 NaCl + Al2Se3   -111 ± 12 kcal/mol


2 CsF + SrBr2 = 2 CsBr + SrF2   −211 ± 5 kJ/mol
2 CaBr2 + ZrF4 = 2 CaF2 + ZrBr4   100 ± 8 kJ/mol


Mg3N2 + Lu2O3 ⟶ 3 MgO + 2 LuN   -55 ± 8 kcal/mol
Ag2O + BeBr2 ⟶ 2 AgBr + BeO   -98 ± 2 kcal/mol
3 ZnO + Lu2Se3 ⟶ 3 ZnSe + Lu2O3   -89 ± 8 kcal/mol
Cs2O + CaF2 ⟶ 2 CsF + CaO   -42 ± 2 kcal/mol
BeF2 + BaCl2 ⟶ BeCl2 + BaF2   44 ± 1 kcal/mol
2 MgO + HfS2 ⟶ 2 MgS + HfO2   -18 ± 4 kcal/mol